## Relaxed crystal structures (computed, from a machine-learned potential, ±3 kJ/mol per atom)

SrHgI4O8
Space group P-1 (No. 2), 56 atoms in the conventional cell
Cell: a = 6.705 Å, b = 10.808 Å, c = 17.390 Å, α = 86.67 °, β = 86.46 °, γ = 73.68 °
Sr ×2 at 0.8167 0.7920 0.1126; neighbours 7 O at 2.49–2.80 Å
Sr ×2 at 0.6418 0.6973 0.6118; neighbours 7 O at 2.44–2.63 Å
Hg ×2 at 0.9084 0.1949 0.3299; neighbours 4 O at 2.08–2.46 Å
Hg ×2 at 0.6405 0.3120 0.7859; neighbours 3 O at 2.03–2.56 Å
I ×2 at 0.7452 0.5039 0.0107; neighbours 2 O at 1.91 Å
I ×2 at 0.7541 0.0003 0.4872; neighbours 3 O at 1.90–2.43 Å
I ×2 at 0.7883 0.4452 0.4665; neighbours 3 O at 1.80 Å
I ×2 at 0.7189 0.0818 0.9903; neighbours 3 O at 1.80 Å
I ×2 at 0.4278 0.9714 0.2949; neighbours 2 O at 2.01–2.18 Å, 1 I at 2.84 Å
I ×2 at 0.0159 0.5123 0.7799; neighbours 2 O at 1.88–1.92 Å
I ×2 at 0.8924 0.9611 0.8119; neighbours 1 O at 1.88 Å, 1 I at 2.84 Å
I ×2 at 0.5751 0.3679 0.1859; neighbours 2 O at 2.02–2.40 Å
O ×2 at 0.6578 0.0273 0.0871; neighbours 1 I at 1.81 Å, 1 Sr at 2.49 Å
O ×2 at 0.6629 0.4714 0.5610; neighbours 1 I at 1.80 Å, 1 Sr at 2.61 Å
O ×2 at 0.5525 0.7989 0.2287; neighbours 1 Hg at 2.03 Å, 1 I at 2.18 Å, 1 Sr at 2.59 Å
O ×2 at 0.9709 0.5697 0.6767; neighbours 1 I at 1.88 Å, 1 Sr at 2.54 Å
O ×2 at 0.8870 0.1181 0.8546; neighbours 1 I at 1.88 Å, 1 Sr at 2.55 Å, 1 Hg at 2.56 Å
O ×2 at 0.6181 0.2504 0.2820; neighbours 1 I at 2.02 Å, 1 Hg at 2.08 Å, 1 Sr at 2.44 Å
O ×2 at 0.9465 0.6379 0.5110; neighbours 1 I at 1.81 Å, 1 Sr at 2.57 Å
O ×2 at 0.5138 0.7905 0.0285; neighbours 1 I at 1.80 Å, 1 Sr at 2.58 Å
O ×2 at 0.7082 0.3066 0.4409; neighbours 1 I at 1.81 Å, 1 Hg at 2.46 Å, 1 Sr at 2.58 Å
O ×2 at 0.9180 0.1585 0.0090; neighbours 1 I at 1.81 Å, 1 Sr at 2.80 Å
O ×2 at 0.0837 0.6386 0.2083; neighbours 1 I at 1.92 Å, 1 Hg at 2.07 Å, 1 Sr at 2.66 Å
O ×2 at 0.4537 0.9444 0.5886; neighbours 1 I at 1.92 Å, 1 Sr at 2.63 Å
O ×2 at 0.4875 0.4695 0.9167; neighbours 2 I at 1.91–2.40 Å
O ×2 at 0.9770 0.0247 0.4213; neighbours 2 I at 1.90–2.43 Å, 1 Hg at 2.32 Å
O ×2 at 0.2403 0.1491 0.3137; neighbours 1 I at 2.01 Å, 1 Hg at 2.14 Å, 1 Sr at 2.48 Å
O ×2 at 0.0838 0.4404 0.9223; neighbours 1 I at 1.92 Å, 1 Sr at 2.51 Å
Volume 301.5 Å³ per formula unit, formation energy -855 kJ/mol

Hg9P5I6
Space group P2_1/c (No. 14), 80 atoms in the conventional cell
Cell: a = 13.067 Å, b = 12.400 Å, c = 17.087 Å, β = 119.69 °
Hg ×4 at 0.2369 0.8999 0.7637; neighbours 2 P at 2.39 Å, 4 I at 3.37–3.64 Å
Hg ×4 at 0.3507 0.1824 0.7736; neighbours 2 P at 2.39 Å, 3 I at 3.43–3.59 Å
Hg ×4 at 0.4038 0.4780 0.9286; neighbours 1 P at 2.43 Å, 1 Hg at 2.55 Å, 2 I at 3.55–3.68 Å
Hg ×4 at 0.8740 0.1012 0.7868; neighbours 2 P at 2.40 Å, 3 I at 3.15–3.49 Å
Hg ×4 at 0.4473 0.4424 0.6983; neighbours 2 P at 2.40 Å, 3 I at 3.27–3.66 Å
Hg ×4 at 0.2168 0.7270 0.0389; neighbours 1 P at 2.45 Å, 4 I at 2.69–3.51 Å
Hg ×4 at 0.8947 0.6819 0.1857; neighbours 2 P at 2.42 Å, 2 I at 3.03–3.10 Å
Hg ×4 at 0.1230 0.1719 0.0465; neighbours 2 P at 2.46 Å, 3 I at 2.95–3.47 Å
Hg ×2 at 0.0000 0.5000 0.0000; neighbours 2 P at 2.45 Å, 4 I at 3.36–3.39 Å
Hg ×2 at 0.5000 0.5000 0.5000; neighbours 2 P at 2.38 Å, 4 I at 3.52–3.58 Å
P ×4 at 0.4109 0.0079 0.8404; neighbours 4 Hg at 2.38–2.40 Å
P ×4 at 0.2855 0.1452 0.2021; neighbours 1 P at 2.17 Å, 3 Hg at 2.40–2.47 Å
P ×4 at 0.9691 0.3075 0.9636; neighbours 1 P at 2.17 Å, 3 Hg at 2.45–2.46 Å
P ×4 at 0.9302 0.2867 0.8254; neighbours 1 P at 2.17 Å, 3 Hg at 2.40–2.42 Å
P ×4 at 0.2287 0.0614 0.2857; neighbours 1 P at 2.17 Å, 3 Hg at 2.40–2.43 Å
I ×4 at 0.3861 0.8092 0.2247; neighbours 6 Hg at 3.01–3.66 Å
I ×4 at 0.7031 0.5113 0.9064; neighbours 5 Hg at 3.12–3.64 Å
I ×4 at 0.3416 0.7509 0.9533; neighbours 4 Hg at 2.69–3.58 Å
I ×4 at 0.9079 0.0240 0.0610; neighbours 4 Hg at 2.95–3.51 Å
I ×4 at 0.9528 0.8844 0.3068; neighbours 5 Hg at 3.10–3.59 Å
I ×4 at 0.3125 0.2833 0.4765; neighbours 4 Hg at 3.03–3.68 Å
Volume 601.3 Å³ per formula unit, formation energy -395 kJ/mol

Rb2HgYI6
Space group Fm-3m (No. 225), 40 atoms in the conventional cell
Cell: a = 12.162 Å
Rb ×8 at 0.2500 0.2500 0.7500; neighbours 12 I at 4.30 Å
Y ×4 at 0.0000 0.5000 0.5000; neighbours 6 I at 2.98 Å
Hg ×4 at 0.0000 0.0000 0.5000; neighbours 6 I at 3.10 Å
I ×24 at 0.2450 0.0000 0.0000; neighbours 1 Y at 2.98 Å, 1 Hg at 3.10 Å, 4 Rb at 4.30 Å
Volume 449.8 Å³ per formula unit, formation energy -1206 kJ/mol
Same arrangement of atoms: Cs2CuMoI6, Rb2LiSbI6, Sr2TbSbO6, Sr2HfTiO6